## Relaxed crystal structures (computed, machine-learned potential, ±1.2 kcal/mol per atom)

Mg5Sn
Space group R32 (No. 155), 18 atoms in the conventional cell
Cell: a = 5.482 Å, c = 15.635 Å
Mg ×9 at 0.3333 0.3324 0.6667; neighbours 10 Mg at 3.16–3.20 Å, 2 Sn at 3.18 Å
Mg ×6 at 0.3333 0.6667 0.8346; neighbours 9 Mg at 3.16–3.20 Å, 3 Sn at 3.17 Å
Sn ×3 at 0.6667 0.3333 0.8333; neighbours 12 Mg at 3.17–3.18 Å
Volume 135.7 Å³ per formula unit, formation energy -8 kcal/mol

Ba16S16O59
Space group P1 (No. 1), 91 atoms in the conventional cell
Cell: a = 8.765 Å, b = 10.833 Å, c = 14.238 Å, α = 89.88 °, β = 89.97 °, γ = 89.93 °
Ba: neighbours 9 to 12 O at 2.68–3.56 Å
S: neighbours 3 to 4 O at 1.45–1.53 Å
O: neighbours 1 S at 1.45–1.53 Å, 3 Ba at 2.68–3.56 Å
Volume 1351.8 Å³ per formula unit, formation energy -5328 kcal/mol

MgV4O7F5
Space group P1 (No. 1), 17 atoms in the conventional cell
Cell: a = 5.021 Å, b = 5.231 Å, c = 8.745 Å, α = 73.29 °, β = 89.73 °, γ = 62.71 °
Mg ×1 at 0.4393 0.1194 0.1466; neighbours 4 O at 1.98–2.21 Å, 2 F at 2.02–2.08 Å
V ×1 at 0.1898 0.4954 0.7419; neighbours 4 O at 1.64–2.03 Å, 2 F at 2.07–2.16 Å
V ×1 at 0.4641 0.9919 0.5107; neighbours 4 O at 1.62–2.00 Å, 2 F at 2.01–2.08 Å
V ×1 at 0.7903 0.4548 0.2467; neighbours 3 O at 1.69–2.01 Å, 3 F at 1.90–2.09 Å
V ×1 at 0.9863 0.0068 0.9855; neighbours 3 O at 1.70–2.08 Å, 3 F at 1.86–2.04 Å
O ×1 at 0.2552 0.2736 0.6286; neighbours 2 V at 1.66–1.94 Å
O ×1 at 0.1807 0.2538 0.9386; neighbours 2 V at 1.83–1.91 Å, 1 Mg at 1.98 Å
O ×1 at 0.1904 0.2631 0.3118; neighbours 2 V at 1.79–1.93 Å, 1 Mg at 1.99 Å
O ×1 at 0.8310 0.7495 0.6802; neighbours 2 V at 1.64–2.00 Å
O ×1 at 0.8378 0.7787 0.0784; neighbours 2 V at 1.70–2.01 Å, 1 Mg at 2.21 Å
O ×1 at 0.7412 0.2791 0.1227; neighbours 2 V at 1.69–2.08 Å, 1 Mg at 2.02 Å
O ×1 at 0.3251 0.7643 0.5824; neighbours 2 V at 1.62–2.03 Å
F ×1 at 0.6942 0.2406 0.4345; neighbours 2 V at 1.90–2.08 Å
F ×1 at 0.6737 0.2671 0.8138; neighbours 2 V at 1.86–2.16 Å
F ×1 at 0.2376 0.7493 0.8726; neighbours 2 V at 1.89–2.07 Å
F ×1 at 0.7046 0.7814 0.3592; neighbours 2 V at 2.01–2.09 Å, 1 Mg at 2.08 Å
F ×1 at 0.3336 0.7812 0.1741; neighbours 1 Mg at 2.02 Å, 2 V at 2.04–2.09 Å
Volume 193.3 Å³ per formula unit, formation energy -1069 kcal/mol

Er2SiO5
Space group P2_1/c (No. 14), 32 atoms in the conventional cell
Cell: a = 8.978 Å, b = 6.797 Å, c = 6.630 Å, β = 105.84 °
Er ×4 at 0.9732 0.8740 0.2675; neighbours 7 O at 2.20–2.48 Å
Er ×4 at 0.3755 0.3616 0.0593; neighbours 9 O at 2.23–3.16 Å
Si ×4 at 0.2996 0.9112 0.0265; neighbours 4 O at 1.59–1.65 Å
O ×4 at 0.1139 0.1181 0.4391; neighbours 4 Er at 2.20–2.29 Å
O ×4 at 0.3948 0.7156 0.0172; neighbours 1 Si at 1.59 Å, 3 Er at 2.31–3.16 Å
O ×4 at 0.1144 0.8649 0.9933; neighbours 1 Si at 1.65 Å, 3 Er at 2.33–2.48 Å
O ×4 at 0.2907 0.4275 0.3378; neighbours 1 Si at 1.65 Å, 3 Er at 2.23–2.45 Å
O ×4 at 0.3773 0.4496 0.7260; neighbours 1 Si at 1.62 Å, 3 Er at 2.29–2.62 Å
Volume 97.3 Å³ per formula unit, formation energy -691 kcal/mol

Y4US5O3
Space group Pmn2_1 (No. 31), 52 atoms in the conventional cell
Cell: a = 3.841 Å, b = 13.900 Å, c = 18.450 Å
Y ×2 at 0.0000 0.8624 0.3342; neighbours 2 O at 2.38–2.64 Å, 6 S at 2.76–2.98 Å
Y ×2 at 0.0000 0.3642 0.1654; neighbours 2 O at 2.34–2.71 Å, 6 S at 2.79–2.95 Å
Y ×2 at 0.0000 0.8621 0.9542; neighbours 6 S at 2.64–2.84 Å
Y ×2 at 0.0000 0.3629 0.5472; neighbours 6 S at 2.64–2.85 Å
Y ×2 at 0.0000 0.1072 0.6582; neighbours 3 O at 2.25 Å, 4 S at 2.70–2.92 Å
Y ×2 at 0.0000 0.6046 0.8410; neighbours 3 O at 2.23–2.25 Å, 4 S at 2.71–2.95 Å
Y ×2 at 0.0000 0.5919 0.2728; neighbours 4 O at 2.28–2.35 Å, 4 S at 2.90–2.99 Å
Y ×2 at 0.0000 0.8521 0.5649; neighbours 3 O at 2.23–2.28 Å, 5 S at 2.72–3.54 Å
U ×2 at 0.0000 0.0966 0.2244; neighbours 4 O at 2.20–2.30 Å, 4 S at 2.94 Å
U ×2 at 0.0000 0.3497 0.9328; neighbours 3 O at 2.20 Å, 5 S at 2.72–3.47 Å
S ×2 at 0.0000 0.9740 0.8331; neighbours 3 Y at 2.72–2.98 Å, 2 U at 2.95 Å
S ×2 at 0.0000 0.4748 0.6665; neighbours 5 Y at 2.70–2.95 Å
S ×2 at 0.0000 0.7642 0.0891; neighbours 5 Y at 2.72–2.92 Å
S ×2 at 0.0000 0.2641 0.4117; neighbours 5 Y at 2.72–2.95 Å
S ×2 at 0.0000 0.0389 0.5178; neighbours 4 Y at 2.64–2.76 Å
S ×2 at 0.0000 0.5391 0.9831; neighbours 3 Y at 2.64–2.78 Å, 1 U at 2.79 Å
S ×2 at 0.0000 0.1551 0.9478; neighbours 1 U at 2.72 Å, 4 Y at 2.85–2.89 Å
S ×2 at 0.0000 0.6576 0.5509; neighbours 3 Y at 2.72–2.87 Å, 2 U at 2.91 Å
S ×2 at 0.0000 0.2436 0.7625; neighbours 5 Y at 2.70–2.99 Å, 1 U at 3.47 Å
S ×2 at 0.0000 0.7439 0.7386; neighbours 4 Y at 2.71–3.54 Å, 2 U at 2.94 Å
O ×2 at 0.0000 0.9312 0.2163; neighbours 3 Y at 2.26–2.38 Å, 1 U at 2.30 Å
O ×2 at 0.0000 0.4284 0.2825; neighbours 4 Y at 2.25–2.34 Å
O ×2 at 0.0000 0.9457 0.6665; neighbours 2 Y at 2.25–2.28 Å, 2 U at 2.28 Å
O ×2 at 0.0000 0.4441 0.8362; neighbours 1 U at 2.21 Å, 3 Y at 2.23–2.30 Å
O ×2 at 0.0000 0.1782 0.1219; neighbours 1 U at 2.20 Å, 3 Y at 2.23–2.71 Å
O ×2 at 0.0000 0.6829 0.3803; neighbours 2 U at 2.20 Å, 2 Y at 2.35–2.64 Å
Volume 246.3 Å³ per formula unit, formation energy -892 kcal/mol

Li2BrO
Space group P-1 (No. 2), 4 atoms in the conventional cell
Cell: a = 3.420 Å, b = 3.432 Å, c = 5.156 Å, α = 89.19 °, β = 89.75 °, γ = 60.21 °
Li ×2 at 0.6665 0.6668 0.1566; neighbours 3 O at 2.13–2.15 Å, 3 Br at 2.64–2.67 Å
Br ×1 at 0.0000 0.0000 0.5000; neighbours 6 Li at 2.64–2.67 Å
O ×1 at 0.0000 0.0000 0.0000; neighbours 6 Li at 2.13–2.15 Å
Volume 52.5 Å³ per formula unit, formation energy -128 kcal/mol


## Relaxed crystal structures (±0.03 eV/atom)

Mn9P8O32
Space group P1 (No. 1), 49 atoms in the conventional cell
Cell: a = 8.723 Å, b = 8.893 Å, c = 9.194 Å, α = 112.95 °, β = 100.66 °, γ = 100.98 °
Mn ×1 at 0.6690 0.2978 0.5338
Mn ×1 at 0.7193 0.8712 0.4382
Mn ×1 at 0.0282 0.4765 0.4625
Mn ×1 at 0.2841 0.1256 0.5693
Mn ×1 at 0.9844 0.9898 0.9902
Mn ×1 at 0.2111 0.7177 0.9323
Mn ×1 at 0.7815 0.3302 0.0417
Mn ×1 at 0.4939 0.5092 0.0097
Mn ×1 at 0.3360 0.6969 0.4564
P ×1 at 0.6560 0.4596 0.2780
P ×1 at 0.8387 0.6183 0.8929
P ×1 at 0.0550 0.8738 0.6508
P ×1 at 0.1497 0.3717 0.1063
P ×1 at 0.3473 0.5401 0.7268
P ×1 at 0.3972 0.9549 0.2972
P ×1 at 0.9452 0.1099 0.3475
P ×1 at 0.6097 0.0583 0.7075
O ×1 at 0.1283 0.7392 0.5526
O ×1 at 0.1328 0.0494 0.6651
O ×1 at 0.1303 0.1721 0.4315
O ×1 at 0.9805 0.3621 0.0103
O ×1 at 0.6121 0.4081 0.4046
O ×1 at 0.1624 0.5299 0.7130
O ×1 at 0.2770 0.4760 0.0642
O ×1 at 0.1690 0.4597 0.2929
O ×1 at 0.8700 0.8259 0.5782
O ×1 at 0.4481 0.0954 0.7147
O ×1 at 0.7138 0.1648 0.6418
O ×1 at 0.8085 0.7910 0.9219
O ×1 at 0.7322 0.5233 0.9656
O ×1 at 0.1558 0.1865 0.0519
O ×1 at 0.4196 0.6868 0.9084
O ×1 at 0.8051 0.5071 0.7080
O ×1 at 0.3885 0.3845 0.7371
O ×1 at 0.8703 0.2496 0.4395
O ×1 at 0.5555 0.9068 0.2931
O ×1 at 0.5797 0.8713 0.5824
O ×1 at 0.4003 0.5789 0.5983
O ×1 at 0.4426 0.1476 0.4274
O ×1 at 0.8723 0.9374 0.3411
O ×1 at 0.9171 0.1023 0.1746
O ×1 at 0.8384 0.4795 0.2821
O ×1 at 0.0812 0.8733 0.8234
O ×1 at 0.6045 0.6159 0.2850
O ×1 at 0.5767 0.3232 0.0941
O ×1 at 0.2857 0.8671 0.3683
O ×1 at 0.0196 0.6608 0.9833
O ×1 at 0.7111 0.0964 0.8780
O ×1 at 0.3052 0.9265 0.1266
Volume 617.7 Å³ per formula unit, formation energy -2.330 eV/atom

---

BaSrGdBiO6
Space group F-43m (No. 216), 40 atoms in the conventional cell
Cell: a = 8.558 Å
Ba ×4 at 0.7500 0.7500 0.2500
Sr ×4 at 0.7500 0.7500 0.7500
Gd ×4 at 0.5000 0.5000 0.5000
Bi ×4 at 0.0000 0.5000 0.5000
O ×24 at 0.7409 0.0000 0.5000
Volume 156.7 Å³ per formula unit, formation energy -2.628 eV/atom

---

CuPtF6
Space group P-1 (No. 2), 16 atoms in the conventional cell
Cell: a = 4.870 Å, b = 4.888 Å, c = 9.553 Å, α = 76.39 °, β = 76.36 °, γ = 60.82 °
Cu ×1 at 0.0000 0.0000 0.0000
Cu ×1 at 0.5000 0.5000 0.5000
Pt ×2 at 0.7255 0.7841 0.7499
F ×2 at 0.9149 0.1855 0.3694
F ×2 at 0.5478 0.8494 0.3742
F ×2 at 0.3582 0.7487 0.8727
F ×2 at 0.7028 0.0541 0.8749
F ×2 at 0.9976 0.4256 0.8693
F ×2 at 0.7570 0.5041 0.6267
Volume 95.5 Å³ per formula unit, formation energy -1.552 eV/atom

---

Li3Ni5OF11
Space group P1 (No. 1), 20 atoms in the conventional cell
Cell: a = 5.031 Å, b = 5.416 Å, c = 8.780 Å, α = 73.85 °, β = 89.50 °, γ = 63.07 °
Li ×1 at 0.4777 0.0369 0.4985
Li ×1 at 0.2345 0.5275 0.7415
Li ×1 at 0.7008 0.5717 0.2316
Ni ×1 at 0.5417 0.8988 0.8495
Ni ×1 at 0.0211 0.9878 0.0029
Ni ×1 at 0.0389 0.9246 0.3528
Ni ×1 at 0.7834 0.4224 0.5928
Ni ×1 at 0.3173 0.4120 0.0976
O ×1 at 0.4427 0.7106 0.0432
F ×1 at 0.5652 0.1894 0.6498
F ×1 at 0.4954 0.6966 0.7010
F ×1 at 0.9959 0.7052 0.2100
F ×1 at 0.5691 0.1893 0.9561
F ×1 at 0.0539 0.1963 0.4616
F ×1 at 0.0670 0.1992 0.1487
F ×1 at 0.9931 0.6924 0.8957
F ×1 at 0.9633 0.6939 0.5487
F ×1 at 0.0835 0.2096 0.7932
F ×1 at 0.5958 0.1874 0.3024
F ×1 at 0.4851 0.6976 0.3975
Volume 203.0 Å³ per formula unit, formation energy -2.390 eV/atom

---

Al11O18
Space group Cmcm (No. 63), 116 atoms in the conventional cell
Cell: a = 5.591 Å, b = 9.678 Å, c = 22.928 Å
Al ×8 at 0.0000 0.8334 0.9762
Al ×16 at 0.7514 0.0837 0.8948
Al ×8 at 0.0000 0.3327 0.8954
Al ×4 at 0.5000 0.0000 0.0000
Al ×8 at 0.0000 0.8325 0.8317
O ×8 at 0.0000 0.4999 0.8617
O ×16 at 0.2638 0.9214 0.9513
O ×8 at 0.0000 0.6574 0.9514
O ×8 at 0.0000 0.1661 0.9450
O ×16 at 0.2470 0.2498 0.8577
O ×8 at 0.0000 0.0017 0.8566
O ×4 at 0.0000 0.6817 0.7500
O ×4 at 0.0000 0.8228 0.7500
Volume 310.2 Å³ per formula unit, formation energy -3.201 eV/atom

---

FeP2NO7
Space group P2_1/c (No. 14), 44 atoms in the conventional cell
Cell: a = 7.507 Å, b = 9.407 Å, c = 8.410 Å, β = 105.58 °
Fe ×4 at 0.2422 0.3976 0.2571
P ×4 at 0.4192 0.3811 0.6831
P ×4 at 0.1221 0.4064 0.8301
N ×4 at 0.2050 0.7833 0.0341
O ×4 at 0.3024 0.4645 0.7863
O ×4 at 0.3868 0.5607 0.2577
O ×4 at 0.0910 0.2446 0.2525
O ×4 at 0.1552 0.4106 0.0110
O ×4 at 0.0404 0.5100 0.2719
O ×4 at 0.4319 0.2753 0.2467
O ×4 at 0.3260 0.3939 0.5048
Volume 143.0 Å³ per formula unit, formation energy -1.387 eV/atom